# Relaxed crystal structures (calculated, from a machine-learned potential, ±0.05 eV per atom)

LiPd7
Space group Fm-3m (No. 225), 32 atoms in the conventional cell
Cell: a = 7.693 Å
Li ×4 at 0.0000 0.0000 0.5000; neighbours 12 Pd at 2.72 Å
Pd ×4 at 0.0000 0.0000 0.0000; neighbours 12 Pd at 2.72 Å
Pd ×24 at 0.2500 0.2500 0.5000; neighbours 10 Pd at 2.72 Å, 2 Li at 2.72 Å
Volume 113.8 Å³ per formula unit, formation energy -1.14 eV per formula unit

Li2Pd
Space group P6/mmm (No. 191), 3 atoms in the conventional cell
Cell: a = 4.186 Å, c = 2.688 Å
Li ×2 at 0.3333 0.6667 0.5000; neighbours 5 Li at 2.42–2.69 Å, 6 Pd at 2.77 Å
Pd ×1 at 0.0000 0.0000 0.0000; neighbours 2 Pd at 2.69 Å, 12 Li at 2.77 Å
Volume 40.8 Å³ per formula unit, formation energy -0.93 eV per formula unit